Relaxed crystal structures (calculated, ±1.2 kcal/mol per atom)

### Fe3ZnC
Space group Pm-3m (No. 221), 5 atoms in the conventional cell
Cell: a = 3.792 Å
Zn ×1 at 0.5000 0.5000 0.5000; neighbours 12 Fe at 2.68 Å
Fe ×3 at 0.0000 0.5000 0.0000; neighbours 2 C at 1.90 Å, 4 Zn at 2.68 Å, 8 Fe at 2.68 Å
C ×1 at 0.0000 0.0000 0.0000; neighbours 6 Fe at 1.90 Å
Volume 54.5 Å³ per formula unit, formation energy 7 kcal/mol

---

### GaC
Space group Cmc2_1 (No. 36), 8 atoms in the conventional cell
Cell: a = 2.768 Å, b = 6.266 Å, c = 5.669 Å
Ga ×4 at 0.0000 0.1465 0.8644; neighbours 4 C at 2.00–2.08 Å, 2 Ga at 2.77 Å
C ×4 at 0.0000 0.1434 0.5099; neighbours 4 Ga at 2.00–2.08 Å
Volume 24.6 Å³ per formula unit, formation energy 41 kcal/mol